# Crystal structure (calculated, ±0.05 eV/atom)

### GdRhZn
Space group Pnma (No. 62), 12 atoms in the conventional cell
Cell: a = 6.924 Å, b = 4.047 Å, c = 8.080 Å
Gd ×4 at 0.0370 0.2500 0.3156; neighbours 6 Rh at 2.91–4.03 Å, 6 Zn at 3.11–3.42 Å, 6 Gd at 3.62–4.05 Å
Zn ×4 at 0.6369 0.2500 0.5632; neighbours 4 Rh at 2.62–2.68 Å, 2 Zn at 2.96 Å, 6 Gd at 3.11–3.42 Å
Rh ×4 at 0.2571 0.2500 0.6220; neighbours 4 Zn at 2.62–2.68 Å, 6 Gd at 2.91–4.03 Å
Volume 56.6 Å³ per formula unit, formation energy -0.687 eV/atom